## Relaxed crystal structure (calculated, machine-learned potential, ±0.03 eV/atom)

BaNdMnSnO6
Space group P1 (No. 1), 10 atoms in the conventional cell
Cell: a = 5.537 Å, b = 5.585 Å, c = 5.665 Å, α = 118.41 °, β = 118.29 °, γ = 90.92 °
Ba ×1 at 0.7508 0.2485 0.4993; neighbours 12 O at 2.57–3.19 Å
Nd ×1 at 0.2705 0.7730 0.5418; neighbours 12 O at 2.39–3.33 Å
Mn ×1 at 0.0060 0.9992 0.0043; neighbours 6 O at 1.91–2.26 Å
Sn ×1 at 0.5021 0.5011 0.0024; neighbours 6 O at 2.01–2.08 Å
O ×1 at 0.1905 0.1986 0.9056; neighbours 1 Mn at 1.92 Å, 1 Sn at 2.06 Å, 2 Nd at 2.52–3.30 Å, 2 Ba at 2.57–3.19 Å
O ×1 at 0.8562 0.7668 0.1092; neighbours 1 Mn at 1.97 Å, 1 Sn at 2.08 Å, 2 Nd at 2.42–3.33 Å, 2 Ba at 2.84–3.03 Å
O ×1 at 0.7077 0.1896 0.9666; neighbours 1 Mn at 1.96 Å, 1 Sn at 2.08 Å, 2 Nd at 2.46–3.30 Å, 2 Ba at 2.76–2.93 Å
O ×1 at 0.2629 0.7784 0.9739; neighbours 1 Mn at 1.91 Å, 1 Sn at 2.07 Å, 2 Nd at 2.45–3.21 Å, 2 Ba at 2.79–2.99 Å
O ×1 at 0.2883 0.3351 0.5227; neighbours 1 Sn at 2.04 Å, 1 Mn at 2.21 Å, 2 Nd at 2.40–3.19 Å, 2 Ba at 2.67–2.94 Å
O ×1 at 0.6651 0.7098 0.4742; neighbours 1 Sn at 2.01 Å, 1 Mn at 2.26 Å, 2 Nd at 2.39–3.18 Å, 2 Ba at 2.68–2.96 Å
Volume 128.9 Å³ per formula unit, formation energy -2.721 eV/atom